Relaxed crystal structures (calculated, machine-learned potential, ±1.2 kcal/mol per atom)

FeNi2Ge
Space group P4/mmm (No. 123), 4 atoms in the conventional cell
Cell: a = 3.592 Å, c = 3.592 Å
Fe ×1 at 0.5000 0.5000 0.0000; neighbours 8 Ni at 2.54 Å, 4 Ge at 2.54 Å
Ni ×2 at 0.5000 0.0000 0.5000; neighbours 4 Fe at 2.54 Å, 4 Ge at 2.54 Å, 4 Ni at 2.54 Å
Ge ×1 at 0.0000 0.0000 0.0000; neighbours 8 Ni at 2.54 Å, 4 Fe at 2.54 Å
Volume 46.4 Å³ per formula unit, formation energy -17 kcal/mol

---

Fe15Ge8O36
Space group P-1 (No. 2), 59 atoms in the conventional cell
Cell: a = 7.778 Å, b = 8.939 Å, c = 10.438 Å, α = 65.56 °, β = 81.48 °, γ = 79.36 °
Fe ×2 at 0.8110 0.6100 0.5121; neighbours 6 O at 1.96–2.18 Å
Fe ×2 at 0.6891 0.5616 0.0004; neighbours 6 O at 2.07–2.22 Å
Fe ×2 at 0.9613 0.2386 0.1944; neighbours 4 O at 1.87–1.91 Å
Fe ×2 at 0.8159 0.9496 0.5150; neighbours 6 O at 1.95–2.07 Å
Fe ×2 at 0.6598 0.2233 0.9932; neighbours 6 O at 1.94–2.07 Å
Fe ×2 at 0.7421 0.9097 0.2556; neighbours 6 O at 1.99–2.07 Å
Fe ×2 at 0.8354 0.2731 0.5137; neighbours 6 O at 2.03–2.26 Å
Fe ×1 at 0.0000 0.0000 0.0000; neighbours 6 O at 2.01–2.03 Å
Ge ×2 at 0.5213 0.5913 0.3085; neighbours 4 O at 1.74–1.79 Å
Ge ×2 at 0.6843 0.9769 0.8221; neighbours 4 O at 1.74–1.76 Å
Ge ×2 at 0.9917 0.5916 0.1918; neighbours 4 O at 1.75–1.78 Å
Ge ×2 at 0.5241 0.2514 0.3067; neighbours 4 O at 1.74–1.79 Å
O ×2 at 0.9556 0.1430 0.3912; neighbours 4 Fe at 1.87–2.08 Å
O ×2 at 0.1062 0.2017 0.8632; neighbours 1 Ge at 1.75 Å, 2 Fe at 2.01 Å
O ×2 at 0.0280 0.5069 0.6202; neighbours 1 Ge at 1.78 Å, 3 Fe at 2.02–2.24 Å
O ×2 at 0.6176 0.3779 0.3663; neighbours 2 Ge at 1.79 Å, 1 Fe at 2.26 Å
O ×2 at 0.5405 0.0261 0.1330; neighbours 1 Ge at 1.74 Å, 2 Fe at 2.02–2.04 Å
O ×2 at 0.6936 0.4120 0.6148; neighbours 1 Ge at 1.74 Å, 2 Fe at 1.96–2.03 Å
O ×2 at 0.6936 0.7441 0.6245; neighbours 1 Ge at 1.74 Å, 2 Fe at 2.02–2.04 Å
O ×2 at 0.5457 0.3458 0.1204; neighbours 1 Ge at 1.77 Å, 3 Fe at 2.06–2.22 Å
O ×2 at 0.1137 0.5304 0.8611; neighbours 1 Ge at 1.77 Å, 2 Fe at 1.90–2.08 Å
O ×2 at 0.1370 0.8900 0.8762; neighbours 4 Fe at 1.91–2.07 Å
O ×2 at 0.4656 0.3284 0.8745; neighbours 1 Ge at 1.74 Å, 2 Fe at 1.94–2.07 Å
O ×2 at 0.3612 0.3015 0.6362; neighbours 1 Ge at 1.74 Å, 2 Fe at 2.00 Å
O ×2 at 0.2194 0.9158 0.1068; neighbours 1 Ge at 1.75 Å, 2 Fe at 1.97–2.03 Å
O ×2 at 0.3591 0.9469 0.6306; neighbours 1 Ge at 1.74 Å, 2 Fe at 2.00–2.07 Å
O ×2 at 0.9146 0.8145 0.4019; neighbours 4 Fe at 1.96–2.13 Å
O ×2 at 0.2782 0.9345 0.3618; neighbours 1 Ge at 1.75 Å, 2 Fe at 1.95–2.05 Å
O ×2 at 0.2001 0.2254 0.1242; neighbours 1 Ge at 1.76 Å, 2 Fe at 1.89–2.07 Å
O ×2 at 0.7964 0.4150 0.8908; neighbours 1 Ge at 1.75 Å, 2 Fe at 2.01–2.07 Å
Volume 647.2 Å³ per formula unit, formation energy -2442 kcal/mol